Relaxed crystal structure (calculated, ±1.2 kcal/mol per atom)

Mg14HfCo
Space group P-6m2 (No. 187), 16 atoms in the conventional cell
Cell: a = 6.292 Å, c = 9.930 Å
Hf ×1 at 0.6667 0.3333 0.5000
Mg ×3 at 0.6619 0.8309 0.0000
Mg ×3 at 0.6767 0.8384 0.5000
Mg ×6 at 0.8257 0.1743 0.2407
Mg ×2 at 0.3333 0.6667 0.2597
Co ×1 at 0.6667 0.3333 0.0000
Volume 340.5 Å³ per formula unit, formation energy 37 kcal/mol
Same arrangement of atoms: BaMg14Nb, Mg14LaBi, Mg14MnAl, Mg14TiMn

Relaxed crystal structures

### SrF
Space group C2/m (No. 12), 8 atoms in the conventional cell
Cell: a = 7.104 Å, b = 4.111 Å, c = 6.843 Å, β = 90.18 °
Sr ×4 at 0.3331 0.0000 0.2549; neighbours 4 F at 2.50–2.53 Å
F ×4 at 0.3340 0.0000 0.6197; neighbours 4 Sr at 2.50–2.53 Å
Volume 50.0 Å³ per formula unit, formation energy -140 kcal/mol

### Ba4Ta2O9
Space group P-3c1 (No. 165), 30 atoms in the conventional cell
Cell: a = 6.166 Å, c = 15.489 Å
Ba ×4 at 0.3333 0.6667 0.5317; neighbours 6 O at 2.63–2.86 Å
Ba ×4 at 0.3333 0.6667 0.7935; neighbours 6 O at 2.51–2.69 Å
Ta ×4 at 0.0000 0.0000 0.6508; neighbours 6 O at 1.92–2.11 Å
O ×6 at 0.0000 0.7644 0.2500; neighbours 2 Ta at 2.11 Å, 2 Ba at 2.51 Å
O ×12 at 0.0440 0.7455 0.9044; neighbours 1 Ta at 1.92 Å, 3 Ba at 2.63–2.86 Å
Volume 255.0 Å³ per formula unit, formation energy -1104 kcal/mol

### LiTaSiO5
Space group P2_1/c (No. 14), 32 atoms in the conventional cell
Cell: a = 7.419 Å, b = 7.851 Å, c = 7.469 Å, β = 119.54 °
Li ×4 at 0.2484 0.4317 0.1877; neighbours 4 O at 1.93–2.01 Å
Ta ×4 at 0.2518 0.7376 0.4866; neighbours 6 O at 1.86–2.08 Å
Si ×4 at 0.7495 0.6098 0.2418; neighbours 4 O at 1.62 Å
O ×4 at 0.5574 0.7573 0.6473; neighbours 1 Si at 1.62 Å, 1 Ta at 1.98 Å, 1 Li at 2.01 Å
O ×4 at 0.7513 0.3294 0.7540; neighbours 2 Ta at 1.86–2.08 Å, 1 Li at 1.93 Å
O ×4 at 0.0553 0.2612 0.6464; neighbours 1 Si at 1.62 Å, 1 Ta at 1.99 Å, 1 Li at 2.00 Å
O ×4 at 0.2647 0.5118 0.5901; neighbours 1 Si at 1.62 Å, 1 Ta at 1.92 Å
O ×4 at 0.2418 0.9914 0.4315; neighbours 1 Si at 1.62 Å, 1 Li at 1.98 Å, 1 Ta at 2.03 Å
Volume 94.6 Å³ per formula unit, formation energy -561 kcal/mol

### MgZn
Space group Pm-3m (No. 221), 2 atoms in the conventional cell
Cell: a = 3.288 Å
Mg ×1 at 0.5000 0.5000 0.5000; neighbours 8 Zn at 2.85 Å, 6 Mg at 3.29 Å
Zn ×1 at 0.0000 0.0000 0.0000; neighbours 8 Mg at 2.85 Å
Volume 35.5 Å³ per formula unit, formation energy -2 kcal/mol